Crystal structure (calculated, from a machine-learned potential, ±1.2 kcal/mol per atom)

### Cs5In3As4
Space group P2_1/c (No. 14), 96 atoms in the conventional cell
Cell: a = 16.879 Å, b = 12.185 Å, c = 17.953 Å, β = 117.29 °
Cs ×4; neighbours 6 As at 3.52–4.05 Å, 4 In at 3.62–4.21 Å, 9 Cs at 3.91–5.92 Å
Cs ×4; neighbours 6 As at 3.67–4.32 Å, 5 In at 3.88–4.82 Å, 9 Cs at 3.89–5.53 Å
Cs ×4; neighbours 3 In at 3.72–4.40 Å, 6 As at 3.73–4.20 Å, 11 Cs at 3.87–6.10 Å
Cs ×4; neighbours 6 As at 3.55–4.27 Å, 3 In at 3.59–3.88 Å, 10 Cs at 3.72–6.10 Å
Cs ×4; neighbours 4 In at 3.60–4.01 Å, 6 As at 3.63–4.08 Å, 8 Cs at 3.84–5.62 Å
Cs ×4; neighbours 6 As at 3.49–3.97 Å, 6 Cs at 3.80–4.02 Å, 5 In at 4.10–4.54 Å
Cs ×4; neighbours 5 As at 3.62–4.01 Å, 4 In at 3.81–4.60 Å, 10 Cs at 3.86–6.00 Å
Cs ×4; neighbours 5 As at 3.64–3.88 Å, 10 Cs at 3.79–6.06 Å, 3 In at 3.80–4.07 Å
Cs ×4; neighbours 4 As at 3.60–3.86 Å, 9 Cs at 3.86–6.06 Å, 4 In at 3.93–4.08 Å
Cs ×4; neighbours 4 As at 3.54–4.33 Å, 4 In at 3.71–4.03 Å, 10 Cs at 3.72–6.07 Å
In ×4; neighbours 4 As at 2.66–2.75 Å, 2 In at 3.17–3.49 Å, 6 Cs at 3.64–4.47 Å
In ×4; neighbours 3 As at 2.84–2.96 Å, 7 Cs at 3.62–4.60 Å
In ×4; neighbours 4 As at 2.67–2.77 Å, 2 In at 3.33–3.44 Å, 6 Cs at 3.60–4.25 Å
In ×4; neighbours 3 As at 2.73–2.79 Å, 3 In at 3.00–3.55 Å, 7 Cs at 3.71–4.82 Å
In ×4; neighbours 3 As at 2.71–2.82 Å, 3 In at 3.00–3.55 Å, 7 Cs at 3.63–4.63 Å
In ×4; neighbours 4 As at 2.66–2.73 Å, 2 In at 3.17–3.49 Å, 6 Cs at 3.59–4.50 Å
As ×4; neighbours 3 In at 2.77–2.79 Å, 6 Cs at 3.67–3.90 Å
As ×4; neighbours 2 In at 2.67–2.74 Å, 7 Cs at 3.54–3.94 Å
As ×4; neighbours 2 In at 2.71–2.73 Å, 8 Cs at 3.57–4.27 Å
As ×4; neighbours 3 In at 2.70–2.82 Å, 6 Cs at 3.49–4.08 Å
As ×4; neighbours 3 In at 2.72–2.96 Å, 7 Cs at 3.55–4.33 Å
As ×4; neighbours 3 In at 2.66–2.85 Å, 6 Cs at 3.56–3.98 Å
As ×4; neighbours 2 In at 2.68–2.70 Å, 8 Cs at 3.60–4.20 Å
As ×4; neighbours 3 In at 2.66–2.84 Å, 6 Cs at 3.53–4.05 Å
Volume 410.2 Å³ per formula unit, formation energy -161 kcal/mol